Relaxed crystal structure (calculated, ±0.7 kcal/mol per atom)

KNbPO5
Space group Pna2_1 (No. 33), 64 atoms in the conventional cell
Cell: a = 13.157 Å, b = 6.544 Å, c = 10.919 Å
K ×4; neighbours 9 O at 2.72–3.26 Å
K ×4; neighbours 8 O at 2.78–3.24 Å
Nb ×4; neighbours 6 O at 1.86–2.13 Å
Nb ×4; neighbours 6 O at 1.85–2.14 Å
P ×4; neighbours 4 O at 1.53–1.54 Å
P ×4; neighbours 4 O at 1.53–1.55 Å
O ×4; neighbours 1 P at 1.53 Å, 1 Nb at 2.08 Å
O ×4; neighbours 1 P at 1.53 Å, 1 Nb at 2.13 Å, 2 K at 2.82–3.20 Å
O ×4; neighbours 1 P at 1.55 Å, 1 Nb at 2.11 Å, 2 K at 2.83–3.05 Å
O ×4; neighbours 1 P at 1.54 Å, 1 Nb at 2.07 Å, 2 K at 2.91–3.24 Å
O ×4; neighbours 1 P at 1.54 Å, 1 Nb at 2.14 Å, 2 K at 2.72–2.90 Å
O ×4; neighbours 1 P at 1.54 Å, 1 Nb at 2.10 Å, 2 K at 2.90–3.03 Å
O ×4; neighbours 2 Nb at 1.86–2.03 Å, 2 K at 2.79–3.04 Å
O ×4; neighbours 1 P at 1.53 Å, 1 Nb at 2.09 Å, 1 K at 3.26 Å
O ×4; neighbours 1 P at 1.53 Å, 1 Nb at 2.11 Å, 2 K at 2.78–3.16 Å
O ×4; neighbours 2 Nb at 1.85–2.07 Å, 2 K at 2.80–2.99 Å
Volume 117.5 Å³ per formula unit, formation energy -488 kcal/mol